Relaxed crystal structures (calculated, from a machine-learned potential, ±1.2 kcal/mol per atom)

### MgCo2Fe4O12
Space group Cm (No. 8), 38 atoms in the conventional cell
Cell: a = 7.928 Å, b = 6.102 Å, c = 8.287 Å, β = 90.08 °
Mg ×2 at 0.1917 0.0000 0.1639
Fe ×2 at 0.9079 0.0000 0.3536
Fe ×2 at 0.0907 0.0000 0.6661
Fe ×2 at 0.5193 0.0000 0.1679
Fe ×2 at 0.5041 0.0000 0.8254
Co ×2 at 0.9046 0.0000 0.9840
Co ×2 at 0.5042 0.0000 0.5030
O ×4 at 0.4947 0.3097 0.1665
O ×4 at 0.5091 0.3068 0.8329
O ×4 at 0.5092 0.3038 0.5026
O ×2 at 0.3609 0.0000 0.0038
O ×2 at 0.3602 0.0000 0.3268
O ×2 at 0.3375 0.0000 0.6688
O ×2 at 0.6728 0.0000 0.3354
O ×2 at 0.6532 0.0000 0.6713
O ×2 at 0.6766 0.0000 0.9974
Volume 200.4 Å³ per formula unit, formation energy −580 kcal/mol

### HoErZn2
Space group Fm-3m (No. 225), 16 atoms in the conventional cell
Cell: a = 7.025 Å
Ho ×4 at 0.5000 0.5000 0.5000
Er ×4 at 0.0000 0.0000 0.0000
Zn ×8 at 0.2500 0.7500 0.7500
Volume 86.7 Å³ per formula unit, formation energy −35 kcal/mol

### Rb2V4O9
Space group P4_2/m (No. 84), 30 atoms in the conventional cell
Cell: a = 5.647 Å, c = 14.606 Å
Rb ×4 at 0.7718 0.7484 0.5000
V ×8 at 0.7885 0.6462 0.1992
O ×2 at 0.5000 0.5000 0.2500
O ×8 at 0.7232 0.7300 0.0956
O ×8 at 0.6888 0.8755 0.2897
Volume 232.9 Å³ per formula unit, formation energy −866 kcal/mol

### PtCuCd2
Space group Amm2 (No. 38), 8 atoms in the conventional cell
Cell: a = 2.941 Å, b = 7.120 Å, c = 6.222 Å
Cd ×4 at 0.5000 0.2211 0.3742
Cu ×2 at 0.0000 0.0000 0.0885
Pt ×2 at 0.0000 0.0000 0.6632
Volume 65.1 Å³ per formula unit, formation energy −19 kcal/mol

### PdPb2H2O4
Space group P-1 (No. 2), 18 atoms in the conventional cell
Cell: a = 5.822 Å, b = 5.873 Å, c = 8.014 Å, α = 89.67 °, β = 89.89 °, γ = 61.17 °
H ×2 at 0.7163 0.1803 0.2431
H ×2 at 0.2230 0.1787 0.2533
Pd ×1 at 0.0000 0.0000 0.0000
Pd ×1 at 0.5000 0.0000 0.5000
Pb ×2 at 0.8274 0.3633 0.6151
Pb ×2 at 0.3165 0.3575 0.8897
O ×2 at 0.2216 0.3276 0.6052
O ×2 at 0.9479 0.3350 0.8993
O ×2 at 0.8667 0.2020 0.2132
O ×2 at 0.6251 0.8029 0.7168
Volume 120.0 Å³ per formula unit, formation energy −204 kcal/mol

### K2MgCo2O4
Space group P1 (No. 1), 9 atoms in the conventional cell
Cell: a = 5.252 Å, b = 5.367 Å, c = 6.048 Å, α = 70.78 °, β = 64.66 °, γ = 61.62 °
K ×1 at 0.6148 0.6059 0.2538
K ×1 at 0.2278 0.1976 0.4220
Mg ×1 at 0.8114 0.7814 0.6870
Co ×1 at 0.4216 0.3951 0.8387
Co ×1 at 0.0493 0.0114 0.9938
O ×1 at 0.9941 0.8862 0.3382
O ×1 at 0.7028 0.0435 0.9093
O ×1 at 0.0569 0.4033 0.8373
O ×1 at 0.4190 0.7590 0.7555
Volume 133.9 Å³ per formula unit, formation energy −343 kcal/mol

Relaxed crystal structures (±6 kJ/mol per atom)

MgZn2As2O8
Space group P2_1/c (No. 14), 26 atoms in the conventional cell
Cell: a = 5.277 Å, b = 8.388 Å, c = 8.842 Å, β = 119.85 °
Mg ×2 at 0.5000 0.0000 0.0000; neighbours 6 O at 2.02–2.16 Å
Zn ×4 at 0.5173 0.3609 0.1126; neighbours 5 O at 1.96–2.31 Å
As ×4 at 0.8538 0.6936 0.3063; neighbours 4 O at 1.67–1.70 Å
O ×4 at 0.7751 0.6368 0.4592; neighbours 1 As at 1.67 Å, 1 Mg at 2.02 Å, 1 Zn at 2.31 Å
O ×4 at 0.7128 0.5671 0.1363; neighbours 1 As at 1.68 Å, 2 Zn at 1.97–2.01 Å
O ×4 at 0.6778 0.8714 0.2434; neighbours 1 As at 1.70 Å, 1 Zn at 2.00 Å, 1 Mg at 2.16 Å
O ×4 at 0.2148 0.6975 0.3845; neighbours 1 As at 1.67 Å, 1 Zn at 1.96 Å, 1 Mg at 2.13 Å
Volume 169.7 Å³ per formula unit, formation energy -2434 kJ/mol

Ni3Pt
Space group Pm-3m (No. 221), 4 atoms in the conventional cell
Cell: a = 3.617 Å
Ni ×3 at 0.0000 0.5000 0.0000; neighbours 4 Pt at 2.56 Å, 8 Ni at 2.56 Å
Pt ×1 at 0.5000 0.5000 0.5000; neighbours 12 Ni at 2.56 Å
Volume 47.3 Å³ per formula unit, formation energy -43 kJ/mol

SrSmMn4O12
Space group P4/mmm (No. 123), 18 atoms in the conventional cell
Cell: a = 5.246 Å, c = 7.431 Å
Sr ×1 at 0.0000 0.0000 0.5000; neighbours 12 O at 2.62–2.74 Å
Sm ×1 at 0.5000 0.5000 0.0000; neighbours 12 O at 2.51–2.62 Å
Mn ×4 at 0.0000 0.5000 0.7448; neighbours 6 O at 1.82–1.90 Å
O ×8 at 0.2561 0.2561 0.7654; neighbours 2 Mn at 1.86 Å, 1 Sm at 2.51 Å, 1 Sr at 2.74 Å
O ×2 at 0.0000 0.5000 0.5000; neighbours 2 Mn at 1.82 Å, 2 Sr at 2.62 Å
O ×2 at 0.0000 0.5000 0.0000; neighbours 2 Mn at 1.90 Å, 2 Sm at 2.62 Å
Volume 204.5 Å³ per formula unit, formation energy -3235 kJ/mol

Zr2Cr30P19
Space group P-6 (No. 174), 51 atoms in the conventional cell
Cell: a = 14.833 Å, c = 3.301 Å
Zr ×1 at 0.3333 0.6667 0.0000; neighbours 6 P at 2.73 Å, 12 Cr at 2.97–3.53 Å, 2 Zr at 3.30 Å
Zr ×1 at 0.6667 0.3333 0.5000; neighbours 6 P at 2.74 Å, 12 Cr at 2.96–3.55 Å, 2 Zr at 3.30 Å
Cr ×3 at 0.4902 0.6489 0.5000; neighbours 4 P at 2.28–2.34 Å, 8 Cr at 2.71–3.30 Å, 2 Zr at 2.97 Å
Cr ×3 at 0.3931 0.1914 0.5000; neighbours 5 P at 2.34–2.47 Å, 9 Cr at 2.72–3.30 Å, 1 Zr at 3.52 Å
Cr ×3 at 0.6047 0.8115 0.0000; neighbours 5 P at 2.37–2.47 Å, 9 Cr at 2.71–3.30 Å, 1 Zr at 3.49 Å
Cr ×3 at 0.1791 0.1107 0.5000; neighbours 4 P at 2.27–2.36 Å, 10 Cr at 2.64–3.30 Å
Cr ×3 at 0.8564 0.9123 0.0000; neighbours 5 P at 2.44–2.51 Å, 12 Cr at 2.68–3.30 Å
Cr ×3 at 0.8419 0.4882 0.0000; neighbours 4 P at 2.27–2.34 Å, 8 Cr at 2.72–3.30 Å, 2 Zr at 2.96 Å
Cr ×3 at 0.0648 0.5836 0.0000; neighbours 5 P at 2.35–2.47 Å, 9 Cr at 2.71–3.30 Å, 1 Zr at 3.53 Å
Cr ×3 at 0.9359 0.4124 0.5000; neighbours 5 P at 2.36–2.46 Å, 9 Cr at 2.73–3.30 Å, 1 Zr at 3.55 Å
Cr ×3 at 0.0254 0.2861 0.5000; neighbours 5 P at 2.33–2.36 Å, 10 Cr at 2.79–3.30 Å
Cr ×3 at 0.9770 0.7104 0.0000; neighbours 5 P at 2.36–2.49 Å, 10 Cr at 2.64–3.30 Å
P ×1 at 0.0000 0.0000 0.5000; neighbours 9 Cr at 2.32–2.49 Å
P ×3 at 0.2726 0.0907 0.0000; neighbours 8 Cr at 2.27–2.51 Å
P ×3 at 0.7323 0.9067 0.5000; neighbours 8 Cr at 2.36–2.44 Å
P ×3 at 0.5114 0.1954 0.0000; neighbours 6 Cr at 2.33–2.40 Å, 2 Zr at 2.74 Å
P ×3 at 0.4869 0.8053 0.5000; neighbours 6 Cr at 2.33–2.40 Å, 2 Zr at 2.73 Å
P ×3 at 0.3613 0.9520 0.0000; neighbours 8 Cr at 2.28–2.47 Å
P ×3 at 0.6330 0.0467 0.5000; neighbours 8 Cr at 2.27–2.47 Å
Volume 628.9 Å³ per formula unit, formation energy -2593 kJ/mol

Er2Rh12P7
Space group P-3 (No. 147), 21 atoms in the conventional cell
Cell: a = 9.490 Å, c = 3.795 Å
Er ×2 at 0.3333 0.6667 0.2495; neighbours 6 P at 2.96 Å, 12 Rh at 3.00–3.39 Å, 2 Er at 3.80 Å
P ×1 at 0.0000 0.0000 0.0000; neighbours 6 Rh at 2.36 Å
P ×6 at 0.4063 0.2866 0.2531; neighbours 7 Rh at 2.30–2.54 Å, 2 Er at 2.96 Å
Rh ×6 at 0.4494 0.0677 0.2506; neighbours 4 P at 2.30–2.54 Å, 5 Rh at 2.72–2.82 Å, 3 Er at 3.00–3.39 Å
Rh ×6 at 0.1502 0.2612 0.2509; neighbours 4 P at 2.32–2.46 Å, 7 Rh at 2.77–2.88 Å, 1 Er at 3.34 Å
Volume 296.0 Å³ per formula unit, formation energy -1947 kJ/mol

USn3
Space group Pm-3m (No. 221), 4 atoms in the conventional cell
Cell: a = 4.599 Å
U ×1 at 0.0000 0.0000 0.0000; neighbours 12 Sn at 3.25 Å, 6 U at 4.60 Å
Sn ×3 at 0.0000 0.5000 0.5000; neighbours 8 Sn at 3.25 Å, 4 U at 3.25 Å
Volume 97.3 Å³ per formula unit, formation energy -130 kJ/mol